## Reactions of solids, 0 K (computed, machine-learned potential)

AlF3 + PbF2 -> PbAlF5   -0.07 ± 0.05 eV
2 WO3 + Bi2O3 -> Bi2W2O9   -0.95 ± 0.2 eV
3 KCl + PrCl3 -> K3PrCl6   0.04 ± 0.07 eV
4 SrO + 3 HfO2 -> Sr4Hf3O10   -2.46 ± 0.3 eV
MnSe + Rb2Se -> Rb2MnSe2   -0.80 ± 0.15 eV
V2O5 + 3 SO3 -> V2S3O14   -0.33 ± 0.4 eV

2 Ga2O3 + 3 SrO → Sr3Ga4O9   -45 ± 6 kcal/mol
Ta2O5 + 3 Y2O3 → 2 Y3TaO7   -50 ± 8 kcal/mol
7 TiO2 + 2 Na2O → Na4Ti7O16   -65 ± 10 kcal/mol
Sb2O5 + 5 P2O5 → 2 SbP5O15   39 ± 15 kcal/mol

SnF4 + YF3 = YSnF7   -15 ± 1.5 kcal/mol
2 BF3 + MnF2 = MnB2F8   -18 ± 1.8 kcal/mol
KF + 2 InF3 = KIn2F7   -15 ± 1.7 kcal/mol
Rb2Se + Pr2Se3 = 2 RbPrSe2   -28 ± 6 kcal/mol
2 CsCl + HfCl4 = Cs2HfCl6   -36 ± 1.5 kcal/mol
PbO2 + 3 Na2O = Na6PbO5   -48 ± 5 kcal/mol
Ta3N5 + 2 Zn3N2 = 3 Zn2TaN3   -40 ± 14 kcal/mol
Tc2O7 + Rb2O = 2 RbTcO4   -148 ± 5 kcal/mol

3 MgCl2 + 2 LiCl -> Li2Mg3Cl8   33 ± 9 kJ/mol
3 NaBr + DyBr3 -> Na3DyBr6   -30 ± 7 kJ/mol
WO2 + 2 SO3 -> WS2O8   -42 ± 20 kJ/mol
7 MnO2 + 2 Li2O -> Li4Mn7O16   -175 ± 40 kJ/mol
Na2S + 3 In2S3 -> 2 NaIn3S5   -117 ± 40 kJ/mol
BaO + Dy2O3 -> BaDy2O4   -29 ± 11 kJ/mol
3 SiS2 + 2 Dy2S3 -> Dy4Si3S12   -47 ± 40 kJ/mol
3 Li2O + 2 MoO2 -> Li6Mo2O7   -132 ± 20 kJ/mol